# Solid-state reactions, energies at 0 K (computed)

3 CsBr + YI3 → 3 CsI + YBr3   -0.49 ± 0.07 eV
2 Ca3N2 + 3 ZrS2 → 6 CaS + Zr3N4   -17.22 ± 0.6 eV
3 SrO + 2 AlBr3 → 3 SrBr2 + Al2O3   -10.79 ± 0.2 eV
Ca3N2 + Al2S3 → 3 CaS + 2 AlN   -10.47 ± 0.3 eV
4 LiI + ZrBr4 → 4 LiBr + ZrI4   -0.95 ± 0.09 eV
K2Te + MgCl2 → 2 KCl + MgTe   -0.98 ± 0.18 eV
2 RbCl + Cs2S → Rb2S + 2 CsCl   -0.06 ± 0.16 eV
La2O3 + Gd2S3 → La2S3 + Gd2O3   -0.97 ± 0.2 eV
3 BeI2 + 2 LaF3 → 3 BeF2 + 2 LaI3   -3.86 ± 0.12 eV
3 Na2S + Y2Se3 → 3 Na2Se + Y2S3   -1.06 ± 0.4 eV

3 CdBr2 + 2 ScCl3 → 3 CdCl2 + 2 ScBr3   2.20 ± 0.12 eV
AlBr3 + GdCl3 → AlCl3 + GdBr3   -0.09 ± 0.06 eV